# Polymorphs of Mg14MnSi (computed, ±10 kJ/mol)

1) P-6m2, 339.9 Å³ per formula unit, energy above the lowest 0.0 kJ/mol
   Mg: 10 to 12 Mg at 3.05–3.21 Å, 0 to 2 Mn at 3.09–3.13 Å, 0 to 2 Si at 3.04–3.13 Å
   Mn: 12 Mg at 3.09–3.13 Å
   Si: 12 Mg at 3.04–3.13 Å
2) Amm2, 341.3 Å³ per formula unit, energy above the lowest 1.0 kJ/mol
   Mg: 8 to 12 Mg at 3.04–3.23 Å, 0 to 2 Mn at 2.99–3.19 Å, 0 to 1 Si at 2.99–3.05 Å
   Mn: 10 Mg at 2.99–3.19 Å, 2 Si at 3.12 Å
   Si: 8 Mg at 2.99–3.05 Å, 2 Mn at 3.12 Å


# Polymorphs of Mg14MnSn

1) P-6m2, 351.4 Å³ per formula unit, relative energy 0.0 kJ/mol
   Mg: 10 to 12 Mg at 3.10–3.19 Å, 0 to 2 Mn at 3.09–3.15 Å, 0 to 2 Sn at 3.15 Å
   Mn: 12 Mg at 3.09–3.15 Å
   Sn: 12 Mg at 3.15 Å
2) Amm2, 352.9 Å³ per formula unit, relative energy 1.1 kJ/mol
   Mg: 8 to 12 Mg at 3.10–3.20 Å, 0 to 2 Mn at 3.09–3.19 Å, 0 to 2 Sn at 3.11–3.18 Å
   Mn: 10 Mg at 3.09–3.19 Å, 2 Sn at 3.15 Å
   Sn: 10 Mg at 3.11–3.18 Å, 2 Mn at 3.15 Å


# Polymorphs of Mg14MnZn

a) Amm2, 344.2 Å³ per formula unit, relative energy 0.9 kJ/mol
   Mg: 8 to 12 Mg at 3.05–3.22 Å, 0 to 2 Mn at 3.00–3.18 Å, 0 to 2 Zn at 3.00–3.16 Å
   Mn: 10 Mg at 3.00–3.18 Å, 2 Zn at 3.14 Å
   Zn: 10 Mg at 3.00–3.16 Å, 2 Mn at 3.14 Å
b) P-6m2, 343.6 Å³ per formula unit, relative energy 0.0 kJ/mol
   Mg: 10 to 12 Mg at 3.06–3.21 Å, 0 to 2 Mn at 3.09–3.14 Å, 0 to 2 Zn at 3.07–3.14 Å
   Mn: 12 Mg at 3.09–3.14 Å
   Zn: 12 Mg at 3.07–3.14 Å